# Crystal structures (computed, from a machine-learned potential, ±0.05 eV/atom)

### CaMnAsO5
Space group P2_12_12_1 (No. 19), 32 atoms in the conventional cell
Cell: a = 5.787 Å, b = 7.516 Å, c = 9.016 Å
Ca ×4; neighbours 8 O at 2.31–2.97 Å
Mn ×4; neighbours 6 O at 1.85–2.19 Å
As ×4; neighbours 4 O at 1.67–1.71 Å
O ×4; neighbours 1 As at 1.71 Å, 2 Mn at 2.03 Å, 1 Ca at 2.97 Å
O ×4; neighbours 1 As at 1.67 Å, 2 Ca at 2.40–2.46 Å
O ×4; neighbours 1 As at 1.68 Å, 1 Mn at 2.19 Å, 2 Ca at 2.51–2.62 Å
O ×4; neighbours 1 As at 1.68 Å, 1 Mn at 2.17 Å, 2 Ca at 2.42–2.70 Å
O ×4; neighbours 2 Mn at 1.85 Å, 1 Ca at 2.31 Å
Volume 98.0 Å³ per formula unit, formation energy -2.284 eV/atom

### LiCu2PO4
Space group I-42m (No. 121), 16 atoms in the conventional cell
Cell: a = 4.289 Å, c = 9.187 Å
Li ×2; neighbours 4 O at 1.97 Å
Cu ×4; neighbours 4 O at 2.09 Å
P ×2; neighbours 4 O at 1.54 Å
O ×8; neighbours 1 P at 1.54 Å, 1 Li at 1.97 Å, 2 Cu at 2.09 Å
Volume 84.5 Å³ per formula unit, formation energy -1.822 eV/atom

### K3AlBr6
Space group Fm-3m (No. 225), 40 atoms in the conventional cell
Cell: a = 10.972 Å
K ×8; neighbours 12 Br at 3.89 Å
K ×4; neighbours 6 Br at 3.01 Å
Al ×4; neighbours 6 Br at 2.47 Å
Br ×24; neighbours 1 Al at 2.47 Å, 5 K at 3.01–3.89 Å
Volume 330.2 Å³ per formula unit, formation energy -1.664 eV/atom

### MgZr2
Space group R-3m (No. 166), 9 atoms in the conventional cell
Cell: a = 3.226 Å, c = 23.150 Å
Mg ×3; neighbours 6 Zr at 3.22 Å, 6 Mg at 3.23 Å
Zr ×6; neighbours 9 Zr at 3.09–3.23 Å, 3 Mg at 3.22 Å
Volume 69.6 Å³ per formula unit, formation energy 0.039 eV/atom

* * *

# Crystal structures (±5 kJ/mol per atom)

### Li6FeTi3P6O24
Space group P1 (No. 1), 40 atoms in the conventional cell
Cell: a = 8.342 Å, b = 8.460 Å, c = 8.536 Å, α = 61.82 °, β = 61.89 °, γ = 62.59 °
Li ×1; neighbours 6 O at 2.13–2.47 Å
Li ×1; neighbours 5 O at 2.09–2.15 Å
Li ×1; neighbours 4 O at 2.02–2.37 Å
Li ×1; neighbours 4 O at 1.92–2.09 Å
Li ×1; neighbours 3 O at 1.92–2.16 Å
Li ×1; neighbours 5 O at 2.00–2.25 Å
Ti ×1; neighbours 6 O at 1.95–2.07 Å
Ti ×1; neighbours 6 O at 1.87–2.00 Å
Ti ×1; neighbours 6 O at 1.90–2.09 Å
Fe ×1; neighbours 6 O at 1.97–2.27 Å
P ×1; neighbours 4 O at 1.51–1.55 Å
P ×1; neighbours 4 O at 1.52–1.56 Å
P ×1; neighbours 4 O at 1.51–1.56 Å
P ×1; neighbours 4 O at 1.51–1.54 Å
P ×1; neighbours 4 O at 1.51–1.56 Å
P ×1; neighbours 4 O at 1.52–1.54 Å
O ×1; neighbours 1 P at 1.54 Å, 1 Ti at 1.87 Å
O ×1; neighbours 1 P at 1.54 Å, 1 Ti at 1.90 Å
O ×1; neighbours 1 P at 1.54 Å, 1 Ti at 2.07 Å, 2 Li at 2.13–2.19 Å
O ×1; neighbours 1 P at 1.54 Å, 1 Ti at 2.00 Å, 1 Li at 2.15 Å
O ×1; neighbours 1 P at 1.55 Å, 1 Ti at 1.95 Å, 1 Li at 2.02 Å
O ×1; neighbours 1 P at 1.51 Å, 1 Fe at 1.97 Å
O ×1; neighbours 1 P at 1.52 Å, 1 Ti at 2.00 Å, 1 Li at 2.15 Å
O ×1; neighbours 1 P at 1.56 Å, 1 Ti at 1.89 Å
O ×1; neighbours 1 P at 1.56 Å, 1 Ti at 2.00 Å, 2 Li at 2.10–2.14 Å
O ×1; neighbours 1 P at 1.51 Å, 1 Ti at 1.95 Å
O ×1; neighbours 1 P at 1.53 Å, 3 Li at 2.06–2.47 Å, 1 Fe at 2.27 Å
O ×1; neighbours 1 P at 1.51 Å, 1 Ti at 2.01 Å
O ×1; neighbours 1 P at 1.52 Å, 1 Li at 1.92 Å, 1 Fe at 2.11 Å
O ×1; neighbours 1 P at 1.54 Å, 1 Ti at 2.07 Å, 2 Li at 2.09–2.13 Å
O ×1; neighbours 1 P at 1.51 Å, 1 Li at 2.00 Å, 1 Fe at 2.06 Å
O ×1; neighbours 1 P at 1.54 Å, 2 Li at 2.07–2.37 Å, 1 Ti at 2.09 Å
O ×1; neighbours 1 P at 1.56 Å, 2 Li at 2.04–2.15 Å, 1 Ti at 2.09 Å
O ×1; neighbours 1 P at 1.54 Å, 1 Fe at 2.16 Å, 3 Li at 2.16–2.25 Å
O ×1; neighbours 1 P at 1.52 Å, 1 Ti at 2.05 Å, 1 Li at 2.10 Å
O ×1; neighbours 1 P at 1.53 Å, 1 Li at 2.01 Å, 1 Ti at 2.07 Å
O ×1; neighbours 1 P at 1.53 Å, 1 Li at 1.94 Å, 1 Ti at 2.05 Å
O ×1; neighbours 1 P at 1.53 Å, 2 Li at 1.92–2.15 Å, 1 Fe at 2.24 Å
O ×1; neighbours 1 P at 1.52 Å, 1 Ti at 1.90 Å
O ×1; neighbours 1 P at 1.53 Å, 1 Ti at 2.02 Å, 1 Li at 2.11 Å
Volume 445.9 Å³ per formula unit, formation energy -10338 kJ/mol

### VIO7
Space group P2_1/c (No. 14), 36 atoms in the conventional cell
Cell: a = 8.195 Å, b = 10.334 Å, c = 6.779 Å, β = 107.59 °
V ×4; neighbours 5 O at 1.59–2.00 Å
I ×4; neighbours 4 O at 1.80–2.45 Å
O ×4; neighbours 2 V at 1.70–1.96 Å
O ×4; neighbours 1 O at 1.20 Å
O ×4; neighbours 1 I at 1.83 Å, 1 V at 1.97 Å
O ×4; neighbours 2 I at 1.80–2.45 Å
O ×4; neighbours 1 V at 1.59 Å
O ×4; neighbours 1 I at 1.82 Å, 1 V at 2.00 Å
O ×4; neighbours 1 O at 1.20 Å
Volume 136.8 Å³ per formula unit, formation energy -846 kJ/mol

### K12MgPb4O10
Space group P1 (No. 1), 27 atoms in the conventional cell
Cell: a = 6.767 Å, b = 7.788 Å, c = 12.735 Å, α = 76.73 °, β = 77.96 °, γ = 82.45 °
K ×1; neighbours 5 O at 2.66–3.07 Å
K ×1; neighbours 5 O at 2.60–3.14 Å
K ×1; neighbours 3 O at 2.60–2.77 Å
K ×1; neighbours 3 O at 2.54–2.61 Å
K ×1; neighbours 4 O at 2.62–2.90 Å
K ×1; neighbours 4 O at 2.70–2.82 Å
K ×1; neighbours 4 O at 2.62–2.69 Å
K ×1; neighbours 4 O at 2.63–2.86 Å
K ×1; neighbours 4 O at 2.65–2.86 Å
K ×1; neighbours 4 O at 2.67–2.92 Å
K ×1; neighbours 3 O at 2.58–2.67 Å
K ×1; neighbours 3 O at 2.69–2.81 Å
Mg ×1; neighbours 1 O at 1.92 Å
Pb ×1; neighbours 3 O at 2.14–2.24 Å
Pb ×1; neighbours 3 O at 2.13–2.31 Å
Pb ×1; neighbours 3 O at 2.14–2.28 Å
Pb ×1; neighbours 3 O at 2.10–2.26 Å
O ×1; neighbours 2 Pb at 2.24–2.28 Å, 4 K at 2.67–3.07 Å
O ×1; neighbours 2 Pb at 2.23–2.31 Å, 4 K at 2.67–2.85 Å
O ×1; neighbours 1 Pb at 2.14 Å, 5 K at 2.62–2.84 Å
O ×1; neighbours 1 Pb at 2.10 Å, 5 K at 2.65–2.74 Å
O ×1; neighbours 1 Pb at 2.14 Å, 5 K at 2.61–2.81 Å
O ×1; neighbours 1 Pb at 2.16 Å, 4 K at 2.54–2.70 Å
O ×1; neighbours 1 Pb at 2.15 Å, 5 K at 2.60–2.86 Å
O ×1; neighbours 1 Mg at 1.92 Å, 1 Pb at 2.26 Å, 4 K at 2.63–2.95 Å
O ×1; neighbours 1 Pb at 2.14 Å, 5 K at 2.64–2.90 Å
O ×1; neighbours 1 Pb at 2.13 Å, 5 K at 2.61–3.14 Å
Volume 636.3 Å³ per formula unit, formation energy -3333 kJ/mol

### Na2Sn
Space group P-1 (No. 2), 48 atoms in the conventional cell
Cell: a = 11.289 Å, b = 11.910 Å, c = 12.324 Å, α = 100.14 °, β = 107.25 °, γ = 111.40 °
Na ×2; neighbours 6 Sn at 3.18–3.67 Å, 7 Na at 3.22–3.93 Å
Na ×2; neighbours 3 Sn at 3.22–3.40 Å, 8 Na at 3.28–3.93 Å
Na ×2; neighbours 4 Sn at 3.18–3.75 Å, 9 Na at 3.24–4.15 Å
Na ×2; neighbours 4 Sn at 3.19–3.74 Å, 7 Na at 3.43–4.11 Å
Na ×2; neighbours 3 Sn at 3.21–3.30 Å, 7 Na at 3.24–3.80 Å
Na ×2; neighbours 3 Sn at 3.09–3.27 Å, 8 Na at 3.21–3.82 Å
Na ×2; neighbours 8 Na at 3.08–4.14 Å, 4 Sn at 3.12–3.62 Å
Na ×2; neighbours 5 Sn at 3.06–3.70 Å, 6 Na at 3.21–4.09 Å
Na ×2; neighbours 5 Sn at 3.10–3.37 Å, 8 Na at 3.51–4.14 Å
Na ×2; neighbours 4 Sn at 3.13–3.34 Å, 8 Na at 3.22–4.11 Å
Na ×2; neighbours 4 Sn at 3.28–3.58 Å, 8 Na at 3.37–4.09 Å
Na ×2; neighbours 3 Sn at 3.17–3.21 Å, 9 Na at 3.41–4.15 Å
Na ×2; neighbours 4 Sn at 3.18–3.33 Å, 7 Na at 3.24–3.97 Å
Na ×2; neighbours 3 Sn at 3.13–3.47 Å, 9 Na at 3.22–4.12 Å
Na ×2; neighbours 5 Sn at 3.18–3.47 Å, 7 Na at 3.32–4.05 Å
Na ×2; neighbours 7 Na at 3.08–3.79 Å, 5 Sn at 3.24–3.43 Å
Sn ×2; neighbours 2 Sn at 2.99–3.02 Å, 8 Na at 3.13–3.47 Å
Sn ×2; neighbours 2 Sn at 2.98–3.08 Å, 7 Na at 3.19–3.32 Å
Sn ×2; neighbours 2 Sn at 3.01–3.09 Å, 8 Na at 3.18–3.70 Å
Sn ×2; neighbours 2 Sn at 2.99–3.04 Å, 9 Na at 3.15–3.75 Å
Sn ×2; neighbours 1 Sn at 2.96 Å, 10 Na at 3.21–3.62 Å
Sn ×2; neighbours 2 Sn at 2.95–2.98 Å, 8 Na at 3.10–3.34 Å
Sn ×2; neighbours 2 Sn at 2.96–3.02 Å, 7 Na at 3.09–3.37 Å
Sn ×2; neighbours 8 Na at 3.06–3.58 Å, 2 Sn at 3.08 Å
Volume 87.3 Å³ per formula unit, formation energy -46 kJ/mol